Relaxed crystal structures (calculated, from a machine-learned potential, ±0.03 eV per atom)

### Pr3RuO7
Space group Cmcm (No. 63), 44 atoms in the conventional cell
Cell: a = 10.899 Å, b = 7.275 Å, c = 7.496 Å
Pr ×8 at 0.2787 0.6865 0.7500; neighbours 9 O at 2.27–3.30 Å
Pr ×4 at 0.5000 0.0000 0.5000; neighbours 8 O at 2.36–2.68 Å
Ru ×4 at 0.5000 0.5000 0.5000; neighbours 6 O at 1.96 Å
O ×4 at 0.5000 0.5847 0.7500; neighbours 2 Ru at 1.97 Å, 2 Pr at 2.52 Å
O ×8 at 0.8703 0.4686 0.7500; neighbours 4 Pr at 2.27–2.36 Å
O ×16 at 0.6264 0.3132 0.9582; neighbours 1 Ru at 1.96 Å, 4 Pr at 2.42–3.30 Å
Volume 148.6 Å³ per formula unit, formation energy -32.52 eV per formula unit

### Pr2RuO5
Space group Pnma (No. 62), 32 atoms in the conventional cell
Cell: a = 10.486 Å, b = 3.981 Å, c = 11.280 Å
Pr ×4 at 0.0946 0.2500 0.2308; neighbours 7 O at 2.28–2.53 Å
Pr ×4 at 0.1343 0.2500 0.5708; neighbours 8 O at 2.38–2.60 Å
Ru ×4 at 0.1894 0.2500 0.8821; neighbours 5 O at 1.88–2.03 Å
O ×4 at 0.4902 0.2500 0.0917; neighbours 4 Pr at 2.28–2.39 Å
O ×4 at 0.2195 0.2500 0.0465; neighbours 1 Ru at 1.88 Å, 3 Pr at 2.46–2.53 Å
O ×4 at 0.2830 0.2500 0.7331; neighbours 1 Ru at 1.95 Å, 3 Pr at 2.37–2.40 Å
O ×4 at 0.0405 0.2500 0.7845; neighbours 1 Ru at 1.91 Å, 3 Pr at 2.45–2.60 Å
O ×4 at 0.2722 0.2500 0.3831; neighbours 2 Ru at 2.03 Å, 2 Pr at 2.53–2.56 Å
Volume 117.7 Å³ per formula unit, formation energy -21.22 eV per formula unit

### SrZnPrRuO6
Space group Pc (No. 7), 20 atoms in the conventional cell
Cell: a = 5.516 Å, b = 5.624 Å, c = 9.555 Å, β = 125.25 °
Sr ×2 at 0.2427 0.7123 0.7494; neighbours 12 O at 2.46–3.30 Å
Pr ×2 at 0.7591 0.8032 0.2479; neighbours 10 O at 2.36–3.28 Å
Zn ×2 at 0.4995 0.2594 0.9987; neighbours 6 O at 2.06–2.12 Å
Ru ×2 at 0.0006 0.2520 0.5001; neighbours 6 O at 1.93–1.96 Å
O ×2 at 0.3320 0.2655 0.7426; neighbours 1 Ru at 1.96 Å, 1 Zn at 2.06 Å, 2 Pr at 2.36–3.21 Å, 2 Sr at 2.57–3.16 Å
O ×2 at 0.6915 0.2252 0.2575; neighbours 1 Ru at 1.93 Å, 1 Zn at 2.06 Å, 2 Pr at 2.41–3.28 Å, 2 Sr at 2.46–3.11 Å
O ×2 at 0.7567 0.4439 0.5452; neighbours 1 Ru at 1.96 Å, 1 Zn at 2.07 Å, 1 Pr at 2.38 Å, 2 Sr at 2.69–2.75 Å
O ×2 at 0.2419 0.0434 0.4651; neighbours 1 Ru at 1.94 Å, 1 Zn at 2.12 Å, 2 Sr at 2.48–3.29 Å, 2 Pr at 2.62–2.70 Å
O ×2 at 0.1436 0.5397 0.4544; neighbours 1 Ru at 1.96 Å, 1 Zn at 2.09 Å, 1 Pr at 2.40 Å, 2 Sr at 2.72 Å
O ×2 at 0.8325 0.9762 0.5390; neighbours 1 Ru at 1.95 Å, 1 Zn at 2.11 Å, 2 Sr at 2.47–3.30 Å, 2 Pr at 2.57–2.75 Å
Volume 121.0 Å³ per formula unit, formation energy -23.69 eV per formula unit

### PrSO
Space group Immm (No. 71), 12 atoms in the conventional cell
Cell: a = 3.848 Å, b = 4.632 Å, c = 12.274 Å
Pr ×4 at 0.0000 0.0000 0.1633; neighbours 4 O at 2.31–2.47 Å, 4 S at 3.06 Å
S ×4 at 0.0000 0.2214 0.5000; neighbours 1 S at 2.05 Å, 4 Pr at 3.06 Å
O ×4 at 0.5000 0.0000 0.2670; neighbours 4 Pr at 2.31–2.47 Å
Volume 54.7 Å³ per formula unit, formation energy -8.48 eV per formula unit

### Pr2S3O20
Space group P-1 (No. 2), 50 atoms in the conventional cell
Cell: a = 6.242 Å, b = 6.265 Å, c = 20.840 Å, α = 88.83 °, β = 89.13 °, γ = 63.85 °
Pr ×2 at 0.3264 0.3280 0.6101; neighbours 8 O at 2.35–2.92 Å
Pr ×2 at 0.1661 0.1788 0.8900; neighbours 9 O at 2.35–3.34 Å
S ×2 at 0.1713 0.1759 0.0709; neighbours 4 O at 1.47 Å
S ×2 at 0.3251 0.3287 0.4289; neighbours 4 O at 1.47 Å
S ×2 at 0.7713 0.7281 0.2498; neighbours 4 O at 1.47 Å
O ×2 at 0.1138 0.2020 0.0022; neighbours 1 S at 1.47 Å, 1 Pr at 2.36 Å
O ×2 at 0.3031 0.3810 0.4977; neighbours 1 S at 1.47 Å, 1 Pr at 2.36 Å
O ×2 at 0.0705 0.0265 0.1016; neighbours 1 S at 1.47 Å, 1 Pr at 2.35 Å
O ×2 at 0.4717 0.4327 0.3982; neighbours 1 S at 1.47 Å, 1 Pr at 2.35 Å
O ×2 at 0.0664 0.4098 0.1009; neighbours 1 S at 1.47 Å, 1 Pr at 2.35 Å
O ×2 at 0.0883 0.4339 0.3995; neighbours 1 S at 1.47 Å, 1 Pr at 2.36 Å
O ×2 at 0.4313 0.0657 0.0786; neighbours 1 S at 1.47 Å, 1 Pr at 2.39 Å
O ×2 at 0.4367 0.0703 0.4204; neighbours 1 S at 1.47 Å, 1 Pr at 2.37 Å
O ×2 at 0.9922 0.7026 0.2173; neighbours 1 S at 1.47 Å, 1 Pr at 2.42 Å
O ×2 at 0.7933 0.5095 0.2829; neighbours 1 S at 1.47 Å, 1 Pr at 2.44 Å
O ×2 at 0.7008 0.9086 0.3007; neighbours 1 S at 1.48 Å, 1 Pr at 2.40 Å
O ×2 at 0.5907 0.8001 0.1983; neighbours 1 S at 1.48 Å, 1 Pr at 2.41 Å
O ×2 at 0.5289 0.6544 0.7864; neighbours 1 O at 1.20 Å
O ×2 at 0.8478 0.9663 0.7166; neighbours 1 O at 1.20 Å
O ×2 at 0.3940 0.4533 0.9424; neighbours 1 O at 1.21 Å, 1 Pr at 2.91 Å
O ×2 at 0.0419 0.1061 0.5589; neighbours 1 O at 1.20 Å, 1 Pr at 2.92 Å
O ×2 at 0.3459 0.7458 0.8168; neighbours 1 O at 1.20 Å, 1 Pr at 2.89 Å
O ×2 at 0.7600 0.1446 0.6840; neighbours 1 O at 1.20 Å, 1 Pr at 2.89 Å
O ×2 at 0.4097 0.5585 0.0673; neighbours 1 O at 1.21 Å, 1 Pr at 3.34 Å
O ×2 at 0.9397 0.0909 0.4333; neighbours 1 O at 1.20 Å
Volume 365.7 Å³ per formula unit, formation energy -39.33 eV per formula unit

### Pr2S3O20
Space group C2/c (No. 15), 100 atoms in the conventional cell
Cell: a = 9.719 Å, b = 6.794 Å, c = 19.925 Å, β = 97.45 °
Pr ×8 at 0.7148 0.4969 0.6221; neighbours 10 O at 2.32–3.28 Å
S ×4 at 0.0000 0.7303 0.7500; neighbours 4 O at 1.47 Å
S ×8 at 0.3315 0.5119 0.5676; neighbours 4 O at 1.46 Å
O ×8 at 0.2782 0.5354 0.4960; neighbours 1 S at 1.46 Å, 1 Pr at 2.37 Å
O ×8 at 0.4837 0.5240 0.5762; neighbours 1 S at 1.47 Å, 1 Pr at 2.32 Å
O ×8 at 0.2801 0.6719 0.6078; neighbours 1 S at 1.47 Å, 1 Pr at 2.33 Å
O ×8 at 0.7837 0.8238 0.5920; neighbours 1 S at 1.46 Å, 1 Pr at 2.42 Å
O ×8 at 0.0999 0.6035 0.7923; neighbours 1 S at 1.48 Å, 1 Pr at 2.43 Å
O ×8 at 0.9239 0.8537 0.7935; neighbours 1 S at 1.47 Å, 1 Pr at 2.49 Å
O ×8 at 0.8565 0.7727 0.2418; neighbours 1 O at 1.20 Å, 2 Pr at 3.18–3.28 Å
O ×8 at 0.0105 0.5227 0.4155; neighbours 1 O at 1.20 Å, 1 Pr at 2.87 Å
O ×8 at 0.8807 0.7162 0.2994; neighbours 1 O at 1.20 Å, 1 Pr at 2.74 Å
O ×8 at 0.0116 0.6227 0.5530; neighbours 1 O at 1.20 Å
Volume 326.1 Å³ per formula unit, formation energy -39.27 eV per formula unit